CsF with fluorides of the alkaline earth metals (calculated, from a machine-learned potential, ±0.04 eV)

element,reaction,energy per formula unit of product (eV),change in volume (%)
Be,BeF2 + CsF -> CsBeF3,-0.70,4.5
Mg,MgF2 + CsF -> CsMgF3,-0.07,-14.9
Ca,CaF2 + CsF -> CsCaF3,-0.26,-2.1
Sr,SrF2 + CsF -> CsSrF3,0.10,5.5